Relaxed crystal structures (computed, ±0.05 eV per atom)

### HoFeNi
Space group Imma (No. 74), 12 atoms in the conventional cell
Cell: a = 4.970 Å, b = 5.215 Å, c = 7.274 Å
Ho ×4 at 0.5000 0.2500 0.3777; neighbours 6 Ni at 2.94–3.04 Å, 6 Fe at 2.98–3.03 Å, 4 Ho at 3.10–3.16 Å
Fe ×4 at 0.2500 0.7500 0.2500; neighbours 2 Fe at 2.48 Å, 4 Ni at 2.56 Å, 6 Ho at 2.98–3.03 Å
Ni ×4 at 0.0000 0.5000 0.5000; neighbours 4 Fe at 2.56 Å, 2 Ni at 2.61 Å, 6 Ho at 2.94–3.04 Å
Volume 47.1 Å³ per formula unit, formation energy -0.72 eV per formula unit

### Na2Te2O5
Space group C2/c (No. 15), 72 atoms in the conventional cell
Cell: a = 23.388 Å, b = 4.861 Å, c = 9.662 Å, β = 102.80 °
Na ×8 at 0.8290 0.0061 0.2950; neighbours 7 O at 2.35–2.77 Å
Na ×8 at 0.9490 0.9822 0.0889; neighbours 6 O at 2.24–2.54 Å
Te ×8 at 0.9397 0.5043 0.3222; neighbours 3 O at 1.85–1.97 Å
Te ×8 at 0.8103 0.5884 0.0470; neighbours 4 O at 1.82–2.18 Å
O ×8 at 0.7528 0.7463 0.1344; neighbours 2 Te at 1.90–2.18 Å, 2 Na at 2.44–2.46 Å
O ×8 at 0.8537 0.5032 0.2537; neighbours 2 Te at 1.97–2.07 Å, 2 Na at 2.54–2.56 Å
O ×8 at 0.9533 0.4683 0.1388; neighbours 1 Te at 1.88 Å, 2 Na at 2.41–2.54 Å
O ×8 at 0.9475 0.8810 0.3453; neighbours 1 Te at 1.85 Å, 4 Na at 2.41–2.77 Å
O ×8 at 0.8524 0.0978 0.5397; neighbours 1 Te at 1.82 Å, 3 Na at 2.24–2.69 Å
Volume 133.9 Å³ per formula unit, formation energy -13.68 eV per formula unit

### Tl2PdCl4
Space group P4/mmm (No. 123), 7 atoms in the conventional cell
Cell: a = 7.071 Å, c = 4.135 Å
Tl ×2 at 0.0000 0.5000 0.5000; neighbours 8 Cl at 3.25 Å
Pd ×1 at 0.0000 0.0000 0.0000; neighbours 4 Cl at 2.30 Å
Cl ×4 at 0.2304 0.2304 0.0000; neighbours 1 Pd at 2.30 Å, 4 Tl at 3.25 Å
Volume 206.7 Å³ per formula unit, formation energy -6.35 eV per formula unit

### NaB9Se8
Space group P-3 (No. 147), 108 atoms in the conventional cell
Cell: a = 16.949 Å, c = 8.827 Å
Na ×6 at 0.3410 0.1474 0.8056; neighbours 7 Se at 3.08–3.53 Å
B ×6 at 0.9843 0.9335 0.8482; neighbours 5 B at 1.76–1.78 Å, 1 Se at 1.99 Å
B ×6 at 0.3286 0.5671 0.9780; neighbours 5 B at 1.76–1.78 Å, 1 Se at 2.00 Å
B ×6 at 0.0261 0.1074 0.9635; neighbours 5 B at 1.76–1.78 Å, 1 Se at 1.99 Å
B ×6 at 0.5632 0.7974 0.7408; neighbours 3 Se at 1.91–1.99 Å
B ×6 at 0.2734 0.6682 0.1666; neighbours 5 B at 1.75–1.78 Å, 1 Se at 2.00 Å
B ×6 at 0.2341 0.5716 0.0509; neighbours 5 B at 1.75–1.78 Å, 1 Se at 1.99 Å
B ×6 at 0.2320 0.0936 0.2706; neighbours 3 Se at 1.94–1.96 Å
B ×6 at 0.3358 0.7282 0.8626; neighbours 5 B at 1.76–1.78 Å, 1 Se at 1.99 Å
B ×6 at 0.4255 0.8992 0.2872; neighbours 3 Se at 1.93–1.96 Å
Se ×6 at 0.4647 0.3493 0.8896; neighbours 2 B at 1.96–1.99 Å, 1 Na at 3.08 Å
Se ×6 at 0.8747 0.0223 0.6798; neighbours 2 B at 1.94–1.99 Å, 1 Na at 3.30 Å
Se ×6 at 0.6536 0.4658 0.6651; neighbours 2 B at 1.95–2.00 Å, 1 Na at 3.24 Å
Se ×6 at 0.2342 0.1695 0.1005; neighbours 2 B at 1.96–1.99 Å, 2 Na at 3.30–3.41 Å
Se ×6 at 0.5266 0.3244 0.3093; neighbours 2 B at 1.91–1.99 Å
Se ×6 at 0.1984 0.3356 0.5934; neighbours 2 B at 1.94–1.99 Å, 1 Na at 3.53 Å
Se ×6 at 0.5522 0.5478 0.4085; neighbours 1 B at 1.93 Å, 1 Se at 2.35 Å
Se ×6 at 0.3103 0.4461 0.9144; neighbours 2 B at 1.96–2.00 Å, 1 Na at 3.11 Å
Volume 366.0 Å³ per formula unit, formation energy -6.83 eV per formula unit